# Relaxed crystal structures (computed, ±3 kJ/mol per atom)

Li9V21O40
Space group I-4 (No. 82), 140 atoms in the conventional cell
Cell: a = 13.102 Å, c = 8.178 Å
Li ×8 at 0.8993 0.7994 0.7480
Li ×8 at 0.2000 0.3998 0.4998
Li ×2 at 0.0000 0.5000 0.2500
V ×2 at 0.5000 0.5000 0.0000
V ×8 at 0.8468 0.2022 0.6261
V ×8 at 0.9505 0.8999 0.1195
V ×8 at 0.2461 0.4982 0.1230
V ×8 at 0.2016 0.6481 0.3775
V ×8 at 0.1013 0.4476 0.8748
O ×8 at 0.5905 0.4550 0.6188
O ×8 at 0.9477 0.8939 0.3695
O ×8 at 0.8468 0.1892 0.8652
O ×8 at 0.8564 0.7088 0.3642
O ×8 at 0.2559 0.5082 0.3636
O ×8 at 0.2877 0.3535 0.1143
O ×8 at 0.1921 0.6518 0.6177
O ×8 at 0.2443 0.4888 0.8834
O ×8 at 0.0553 0.6025 0.3946
O ×8 at 0.0900 0.4534 0.6410
Volume 701.9 Å³ per formula unit, formation energy −17049 kJ/mol

---

Li3V6O16
Space group Pm (No. 6), 25 atoms in the conventional cell
Cell: a = 6.612 Å, b = 3.600 Å, c = 11.771 Å, β = 104.80 °
Li ×1 at 0.8183 0.5000 0.3226
Li ×1 at 0.1835 0.0000 0.6779
Li ×1 at 0.5295 0.5000 0.9468
V ×1 at 0.2640 0.5000 0.1980
V ×1 at 0.6956 0.0000 0.5352
V ×1 at 0.1203 0.5000 0.9210
V ×1 at 0.8767 0.0000 0.0817
V ×1 at 0.3061 0.5000 0.4648
V ×1 at 0.7380 0.0000 0.8009
O ×1 at 0.1850 0.0000 0.1738
O ×1 at 0.3296 0.5000 0.0429
O ×1 at 0.6104 0.5000 0.5390
O ×1 at 0.5008 0.5000 0.2779
O ×1 at 0.8772 0.0000 0.6704
O ×1 at 0.8251 0.0000 0.4359
O ×1 at 0.0410 0.0000 0.9269
O ×1 at 0.7702 0.0000 0.1899
O ×1 at 0.2418 0.5000 0.8169
O ×1 at 0.9473 0.5000 0.0705
O ×1 at 0.1769 0.5000 0.5643
O ×1 at 0.1253 0.5000 0.3297
O ×1 at 0.4996 0.0000 0.7211
O ×1 at 0.3917 0.0000 0.4609
O ×1 at 0.6605 0.0000 0.9553
O ×1 at 0.8083 0.5000 0.8258
Volume 270.9 Å³ per formula unit, formation energy −5864 kJ/mol

---

Li5V4O8
Space group F-43m (No. 216), 68 atoms in the conventional cell
Cell: a = 8.333 Å
Li ×16 at 0.8951 0.8951 0.8951
Li ×4 at 0.7500 0.7500 0.7500
V ×16 at 0.6247 0.1247 0.8753
O ×16 at 0.6293 0.1293 0.6293
O ×16 at 0.3787 0.1213 0.8787
Volume 144.7 Å³ per formula unit, formation energy −3904 kJ/mol

---

LiV4O8
Space group Amm2 (No. 38), 26 atoms in the conventional cell
Cell: a = 6.078 Å, b = 5.583 Å, c = 8.512 Å
Li ×2 at 0.0000 0.5000 0.1476
V ×4 at 0.7457 0.5000 0.4880
V ×2 at 0.5000 0.5000 0.1338
V ×2 at 0.0000 0.5000 0.8371
O ×4 at 0.7261 0.5000 0.2510
O ×4 at 0.5000 0.2424 0.0111
O ×4 at 0.0000 0.2469 0.9702
O ×4 at 0.7814 0.5000 0.7198
Volume 144.4 Å³ per formula unit, formation energy −3067 kJ/mol

---

LiV6O15
Space group P1 (No. 1), 22 atoms in the conventional cell
Cell: a = 3.611 Å, b = 7.729 Å, c = 9.973 Å, α = 107.23 °, β = 90.42 °, γ = 102.99 °
Li ×1 at 0.7662 0.9788 0.6135
V ×1 at 0.1326 0.2422 0.1188
V ×1 at 0.8951 0.7811 0.8701
V ×1 at 0.2964 0.5738 0.4010
V ×1 at 0.3469 0.6766 0.0853
V ×1 at 0.6704 0.3283 0.8954
V ×1 at 0.7295 0.4150 0.5810
O ×1 at 0.1939 0.3727 0.9368
O ×1 at 0.1182 0.2059 0.2674
O ×1 at 0.2576 0.4800 0.5623
O ×1 at 0.3715 0.7308 0.9056
O ×1 at 0.2714 0.5234 0.2125
O ×1 at 0.4051 0.7960 0.4628
O ×1 at 0.4459 0.8755 0.1984
O ×1 at 0.5703 0.1279 0.7772
O ×1 at 0.0067 0.9994 0.9852
O ×1 at 0.6351 0.1931 0.5307
O ×1 at 0.7498 0.4760 0.7654
O ×1 at 0.6418 0.2633 0.0738
O ×1 at 0.7667 0.5089 0.4140
O ×1 at 0.8989 0.8071 0.7141
O ×1 at 0.8217 0.6273 0.0410
Volume 258.2 Å³ per formula unit, formation energy −5049 kJ/mol

---

LiVO2
Space group R3m (No. 160), 12 atoms in the conventional cell
Cell: a = 2.715 Å, c = 15.237 Å
Li ×3 at 0.3333 0.6667 0.7474
V ×3 at 0.6667 0.3333 0.5842
O ×3 at 0.0000 0.0000 0.6643
O ×3 at 0.0000 0.0000 0.5042
Volume 32.4 Å³ per formula unit, formation energy −986 kJ/mol